## Crystal structure (calculated, from a machine-learned potential, ±3 kJ/mol per atom)

### Li8MnO4F2
Space group P-1 (No. 2), 15 atoms in the conventional cell
Cell: a = 5.360 Å, b = 5.449 Å, c = 6.052 Å, α = 90.83 °, β = 116.25 °, γ = 118.85 °
Li ×2 at 0.8774 0.7555 0.3435
Li ×2 at 0.4298 0.8895 0.6432
Li ×2 at 0.7369 0.5135 0.6283
Li ×2 at 0.7176 0.4138 0.9969
Mn ×1 at 0.0000 0.0000 0.0000
O ×2 at 0.1634 0.7564 0.2393
O ×2 at 0.4852 0.3986 0.2407
F ×2 at 0.1260 0.8987 0.7085
Volume 132.9 Å³ per formula unit, formation energy -3320 kJ/mol